Crystal structure (calculated, machine-learned potential, ±3 kJ/mol per atom)

### CaWSi4O10
Space group P4/ncc (No. 130), 64 atoms in the conventional cell, origin choice 2
Cell: a = 7.470 Å, c = 15.217 Å
Ca ×4 at 0.7500 0.2500 0.5000; neighbours 8 O at 2.33–2.76 Å
Si ×16 at 0.4149 0.0028 0.6492; neighbours 4 O at 1.59–1.63 Å
W ×4 at 0.7500 0.7500 0.5821; neighbours 4 O at 2.11 Å
O ×16 at 0.4899 0.8584 0.5817; neighbours 1 Si at 1.59 Å, 1 W at 2.11 Å, 1 Ca at 2.33 Å
O ×16 at 0.5036 0.7996 0.3699; neighbours 2 Si at 1.62 Å, 1 Ca at 2.76 Å
O ×8 at 0.9518 0.4518 0.2500; neighbours 2 Si at 1.60 Å
Volume 212.3 Å³ per formula unit, formation energy -4343 kJ/mol
Same arrangement of atoms: CaNiSi4O10, CaCuSi4O10, CaFeSi4O10, CaVSi4O10

* * *

Crystal structures

### Ca3ZrSi2O9
Space group P2_1/c (No. 14), 60 atoms in the conventional cell
Cell: a = 7.352 Å, b = 10.144 Å, c = 10.403 Å, β = 91.12 °
Ca ×4 at 0.1355 0.9214 0.6135; neighbours 8 O at 2.32–3.01 Å
Ca ×4 at 0.6180 0.3287 0.5881; neighbours 7 O at 2.32–2.99 Å
Ca ×4 at 0.1273 0.3052 0.5999; neighbours 7 O at 2.33–2.70 Å
Zr ×4 at 0.6228 0.5632 0.1150; neighbours 6 O at 1.98–2.20 Å
Si ×4 at 0.9018 0.1355 0.8088; neighbours 4 O at 1.60–1.66 Å
Si ×4 at 0.3325 0.1235 0.8166; neighbours 4 O at 1.59–1.65 Å
O ×4 at 0.1582 0.3917 0.9839; neighbours 1 Zr at 1.98 Å, 3 Ca at 2.33–2.39 Å
O ×4 at 0.5938 0.1114 0.5106; neighbours 2 Zr at 2.09 Å, 2 Ca at 2.35–2.42 Å
O ×4 at 0.8795 0.1686 0.9581; neighbours 1 Si at 1.60 Å, 3 Ca at 2.34–2.67 Å
O ×4 at 0.8065 0.9996 0.7635; neighbours 1 Si at 1.61 Å, 1 Zr at 2.13 Å, 2 Ca at 2.47–3.01 Å
O ×4 at 0.6423 0.8825 0.0310; neighbours 1 Si at 1.59 Å, 3 Ca at 2.32–2.99 Å
O ×4 at 0.8560 0.2348 0.2241; neighbours 1 Si at 1.62 Å, 3 Ca at 2.32–2.43 Å
O ×4 at 0.6063 0.7643 0.7428; neighbours 1 Si at 1.62 Å, 1 Zr at 2.20 Å, 2 Ca at 2.52–2.56 Å
O ×4 at 0.1167 0.3936 0.2728; neighbours 2 Si at 1.65 Å, 2 Ca at 2.51–2.70 Å
O ×4 at 0.5858 0.0045 0.2537; neighbours 1 Si at 1.61 Å, 1 Zr at 2.16 Å, 2 Ca at 2.43–2.56 Å
Volume 193.9 Å³ per formula unit, formation energy -5086 kJ/mol

### CaSm2O4
Space group Fd-3m (No. 227), 56 atoms in the conventional cell, origin choice 2
Cell: a = 9.785 Å
Ca ×8 at 0.8750 0.8750 0.3750; neighbours 4 O at 2.32 Å
Sm ×16 at 0.5000 0.5000 0.0000; neighbours 6 O at 2.34 Å
O ×32 at 0.0119 0.0119 0.2381; neighbours 1 Ca at 2.32 Å, 3 Sm at 2.34 Å
Volume 117.1 Å³ per formula unit, formation energy -2389 kJ/mol

### Sr4CaSm2Ta2O12
Space group P1 (No. 1), 21 atoms in the conventional cell
Cell: a = 5.927 Å, b = 5.993 Å, c = 9.502 Å, α = 79.71 °, β = 81.11 °, γ = 86.26 °
Sr ×1 at 0.9620 0.3449 0.6731; neighbours 7 O at 2.40–3.23 Å
Sr ×1 at 0.0130 0.4864 0.2648; neighbours 10 O at 2.54–3.37 Å
Sr ×1 at 0.5063 0.1199 0.8203; neighbours 6 O at 2.33–2.73 Å
Sr ×1 at 0.4948 0.9929 0.2691; neighbours 10 O at 2.51–3.33 Å
Ca ×1 at 0.1351 0.6607 0.8622; neighbours 5 O at 2.21–2.77 Å
Sm ×1 at 0.9446 0.9268 0.4837; neighbours 5 O at 2.26–2.42 Å
Sm ×1 at 0.5721 0.5541 0.0422; neighbours 5 O at 2.17–2.49 Å
Ta ×1 at 0.0330 0.0620 0.0384; neighbours 6 O at 1.95–2.06 Å
Ta ×1 at 0.4591 0.4465 0.4770; neighbours 6 O at 1.95–2.08 Å
O ×1 at 0.1256 0.0356 0.8305; neighbours 1 Ta at 2.00 Å, 1 Ca at 2.21 Å, 2 Sr at 2.33–2.42 Å
O ×1 at 0.9449 0.0748 0.2435; neighbours 1 Ta at 1.95 Å, 1 Sm at 2.30 Å, 3 Sr at 2.57–3.30 Å
O ×1 at 0.3369 0.4696 0.6762; neighbours 1 Ta at 1.95 Å, 2 Sr at 2.40–2.53 Å, 1 Ca at 2.40 Å
O ×1 at 0.5610 0.4019 0.2687; neighbours 1 Ta at 2.04 Å, 1 Sm at 2.17 Å, 3 Sr at 2.51–3.26 Å
O ×1 at 0.8620 0.7761 0.0648; neighbours 1 Ta at 2.00 Å, 1 Sm at 2.30 Å, 1 Ca at 2.48 Å, 2 Sr at 2.56–3.07 Å
O ×1 at 0.2418 0.3305 0.0229; neighbours 1 Ta at 2.06 Å, 1 Ca at 2.39 Å, 1 Sm at 2.49 Å, 3 Sr at 2.73–3.29 Å
O ×1 at 0.6793 0.2006 0.5504; neighbours 1 Ta at 2.01 Å, 1 Sm at 2.30 Å, 3 Sr at 2.46–3.37 Å
O ×1 at 0.2332 0.6885 0.4098; neighbours 1 Ta at 2.00 Å, 1 Sm at 2.26 Å, 3 Sr at 2.53–3.23 Å
O ×1 at 0.7850 0.2602 0.9647; neighbours 1 Ta at 1.96 Å, 1 Sm at 2.26 Å, 3 Sr at 2.57–3.33 Å
O ×1 at 0.3179 0.8529 0.0612; neighbours 1 Ta at 2.05 Å, 1 Sm at 2.28 Å, 3 Sr at 2.66–3.12 Å, 1 Ca at 2.77 Å
O ×1 at 0.7023 0.6698 0.4395; neighbours 1 Ta at 1.98 Å, 1 Sm at 2.31 Å, 3 Sr at 2.61–3.20 Å
O ×1 at 0.2153 0.2181 0.4666; neighbours 1 Ta at 2.08 Å, 1 Sm at 2.42 Å, 3 Sr at 2.48–2.78 Å
Volume 327.9 Å³ per formula unit, formation energy -6380 kJ/mol

### Sr4CaSm2Ta2O12
Space group P1 (No. 1), 21 atoms in the conventional cell
Cell: a = 6.327 Å, b = 6.498 Å, c = 7.935 Å, α = 87.22 °, β = 87.72 °, γ = 82.33 °
Sr ×1 at 0.1712 0.6236 0.8126; neighbours 7 O at 2.41–2.82 Å
Sr ×1 at 0.0494 0.4443 0.2530; neighbours 6 O at 2.37–2.68 Å
Sr ×1 at 0.4114 0.0981 0.7684; neighbours 8 O at 2.47–3.30 Å
Sr ×1 at 0.4507 0.0191 0.2551; neighbours 6 O at 2.50–2.67 Å
Ca ×1 at 0.8803 0.3065 0.6755; neighbours 7 O at 2.28–3.10 Å
Sm ×1 at 0.9293 0.8840 0.4768; neighbours 5 O at 2.35–2.52 Å
Sm ×1 at 0.6173 0.5387 0.0203; neighbours 6 O at 2.34–3.08 Å
Ta ×1 at 0.9773 0.0197 0.0169; neighbours 6 O at 1.92–2.20 Å
Ta ×1 at 0.4775 0.4816 0.4864; neighbours 6 O at 1.93–2.15 Å
O ×1 at 0.9929 0.9717 0.7631; neighbours 1 Ta at 2.05 Å, 1 Ca at 2.28 Å, 2 Sr at 2.41–2.88 Å, 1 Sm at 2.43 Å
O ×1 at 0.0521 0.0782 0.2436; neighbours 1 Ta at 1.95 Å, 1 Sm at 2.35 Å, 2 Sr at 2.38–2.50 Å
O ×1 at 0.5360 0.4674 0.7425; neighbours 1 Ta at 2.08 Å, 1 Ca at 2.34 Å, 1 Sm at 2.36 Å, 2 Sr at 2.45–2.62 Å
O ×1 at 0.4263 0.4209 0.2569; neighbours 1 Ta at 1.93 Å, 1 Sm at 2.34 Å, 2 Sr at 2.37–2.60 Å
O ×1 at 0.0636 0.3046 0.9408; neighbours 1 Ta at 2.06 Å, 3 Sr at 2.43–2.77 Å, 1 Ca at 2.44 Å, 1 Sm at 3.08 Å
O ×1 at 0.8924 0.7463 0.0756; neighbours 1 Ta at 1.95 Å, 1 Sm at 2.41 Å, 2 Sr at 2.48–2.76 Å
O ×1 at 0.3228 0.7584 0.4925; neighbours 1 Ta at 1.93 Å, 1 Sm at 2.52 Å, 3 Sr at 2.65–3.30 Å
O ×1 at 0.6389 0.1692 0.5096; neighbours 1 Ta at 2.15 Å, 1 Ca at 2.34 Å, 1 Sm at 2.44 Å, 2 Sr at 2.52–2.67 Å
O ×1 at 0.3056 0.8600 0.9988; neighbours 1 Ta at 2.20 Å, 3 Sr at 2.44–2.58 Å, 1 Sm at 2.68 Å
O ×1 at 0.6858 0.1457 0.0128; neighbours 1 Ta at 1.92 Å, 1 Sm at 2.54 Å, 2 Sr at 2.56–2.71 Å, 1 Ca at 3.10 Å
O ×1 at 0.2044 0.3679 0.5622; neighbours 1 Ta at 2.03 Å, 1 Ca at 2.28 Å, 3 Sr at 2.60–2.68 Å
O ×1 at 0.7584 0.5754 0.4491; neighbours 1 Ta at 1.96 Å, 1 Sm at 2.42 Å, 1 Sr at 2.45 Å, 1 Ca at 2.51 Å
Volume 322.7 Å³ per formula unit, formation energy -6392 kJ/mol

### CaSm4Tm4O12
Space group P1 (No. 1), 21 atoms in the conventional cell
Cell: a = 5.889 Å, b = 6.190 Å, c = 8.368 Å, α = 88.96 °, β = 89.46 °, γ = 88.43 °
Ca ×1 at 0.8834 0.7936 0.7086; neighbours 5 O at 2.16–2.51 Å
Sm ×1 at 0.1565 0.1247 0.7696; neighbours 6 O at 2.33–2.75 Å
Sm ×1 at 0.5094 0.4241 0.2486; neighbours 8 O at 2.30–2.73 Å
Sm ×1 at 0.4333 0.5634 0.7414; neighbours 8 O at 2.45–3.08 Å
Sm ×1 at 0.9894 0.9254 0.2535; neighbours 8 O at 2.29–2.93 Å
Tm ×1 at 0.5155 0.9877 0.0168; neighbours 6 O at 2.19–2.52 Å
Tm ×1 at 0.4877 0.9848 0.4831; neighbours 6 O at 2.18–2.30 Å
Tm ×1 at 0.9985 0.4875 0.0178; neighbours 6 O at 2.18–2.30 Å
Tm ×1 at 0.9966 0.4507 0.4757; neighbours 6 O at 2.16–2.55 Å
O ×1 at 0.3501 0.0554 0.2467; neighbours 2 Tm at 2.18 Å, 2 Sm at 2.29–2.49 Å
O ×1 at 0.7959 0.1764 0.4161; neighbours 2 Tm at 2.16–2.26 Å, 2 Sm at 2.35–2.64 Å
O ×1 at 0.8031 0.1891 0.0828; neighbours 2 Tm at 2.21–2.26 Å, 2 Sm at 2.40–2.63 Å
O ×1 at 0.3264 0.3070 0.5375; neighbours 2 Tm at 2.18–2.24 Å, 3 Sm at 2.45–2.73 Å
O ×1 at 0.3335 0.3191 0.9668; neighbours 2 Tm at 2.25–2.32 Å, 3 Sm at 2.33–2.68 Å
O ×1 at 0.9277 0.4494 0.7498; neighbours 1 Ca at 2.16 Å, 2 Tm at 2.30–2.33 Å, 3 Sm at 2.39–3.08 Å
O ×1 at 0.1417 0.5587 0.2501; neighbours 2 Tm at 2.17–2.18 Å, 2 Sm at 2.30–2.42 Å
O ×1 at 0.7005 0.6922 0.0941; neighbours 2 Tm at 2.19–2.23 Å, 2 Sm at 2.39–2.65 Å
O ×1 at 0.7048 0.6861 0.4569; neighbours 2 Tm at 2.23 Å, 1 Ca at 2.47 Å, 3 Sm at 2.69–2.95 Å
O ×1 at 0.1570 0.8054 0.9358; neighbours 2 Tm at 2.29–2.52 Å, 3 Sm at 2.40–2.93 Å, 1 Ca at 2.51 Å
O ×1 at 0.1769 0.8058 0.5451; neighbours 1 Ca at 2.20 Å, 2 Tm at 2.22–2.55 Å, 3 Sm at 2.66–2.77 Å
O ×1 at 0.5496 0.9529 0.7530; neighbours 1 Ca at 2.21 Å, 2 Tm at 2.23–2.30 Å, 2 Sm at 2.52 Å
Volume 304.8 Å³ per formula unit, formation energy -7010 kJ/mol

### CaSmV4O12
Space group P1 (No. 1), 18 atoms in the conventional cell
Cell: a = 5.223 Å, b = 5.423 Å, c = 7.465 Å, α = 90.20 °, β = 90.39 °, γ = 91.49 °
Ca ×1 at 0.5073 0.4417 0.5049; neighbours 10 O at 2.34–3.02 Å
Sm ×1 at 0.0095 0.0594 0.9960; neighbours 11 O at 2.31–3.22 Å
V ×1 at 0.0292 0.5074 0.7626; neighbours 6 O at 1.70–2.16 Å
V ×1 at 0.9869 0.5607 0.2630; neighbours 6 O at 1.69–2.33 Å
V ×1 at 0.5228 0.9621 0.7182; neighbours 6 O at 1.69–2.33 Å
V ×1 at 0.5128 0.0351 0.2307; neighbours 6 O at 1.70–2.14 Å
O ×1 at 0.2064 0.8084 0.7915; neighbours 2 V at 1.87–1.91 Å, 1 Sm at 2.31 Å
O ×1 at 0.1945 0.7986 0.2151; neighbours 2 V at 1.70–2.08 Å, 1 Sm at 2.38 Å
O ×1 at 0.7571 0.2028 0.7321; neighbours 2 V at 1.77–2.16 Å, 1 Sm at 2.50 Å, 1 Ca at 2.52 Å
O ×1 at 0.7901 0.1951 0.2807; neighbours 2 V at 1.71–2.21 Å, 1 Sm at 2.54 Å, 1 Ca at 2.63 Å
O ×1 at 0.7026 0.6979 0.2866; neighbours 2 V at 1.69–2.14 Å, 1 Ca at 2.37 Å
O ×1 at 0.7025 0.7057 0.7160; neighbours 2 V at 1.70–2.07 Å, 1 Ca at 2.34 Å, 1 Sm at 3.22 Å
O ×1 at 0.3020 0.2687 0.2221; neighbours 2 V at 1.70–2.33 Å, 1 Sm at 2.52 Å, 1 Ca at 2.53 Å
O ×1 at 0.2606 0.2941 0.7733; neighbours 2 V at 1.70–2.33 Å, 1 Sm at 2.46 Å, 1 Ca at 2.51 Å
O ×1 at 0.9471 0.4798 0.0108; neighbours 2 V at 1.91–1.94 Å, 2 Sm at 2.31–3.15 Å
O ×1 at 0.0644 0.5118 0.4887; neighbours 2 V at 1.75–2.05 Å, 2 Ca at 2.36–2.93 Å
O ×1 at 0.5641 0.9782 0.0077; neighbours 2 V at 1.72–2.17 Å, 2 Sm at 2.36–2.94 Å
O ×1 at 0.4402 0.9927 0.5001; neighbours 2 V at 1.69–2.06 Å, 2 Ca at 2.45–3.02 Å
Volume 211.3 Å³ per formula unit, formation energy -4658 kJ/mol